# Relaxed crystal structures (computed, ±1.2 kcal/mol per atom)

Si2C7SbCl2
Space group P2_1/c (No. 14), 48 atoms in the conventional cell
Cell: a = 5.871 Å, b = 21.678 Å, c = 8.420 Å, β = 126.57 °
Si ×4 at 0.0394 0.0593 0.8146; neighbours 3 C at 1.79–1.81 Å, 1 Cl at 2.07 Å
Si ×4 at 0.9890 0.1886 0.9062; neighbours 3 C at 1.76–1.90 Å, 1 Cl at 2.08 Å
Sb ×4 at 0.5790 0.1341 0.2569; neighbours 3 C at 2.08–2.25 Å
C ×4 at 0.2142 0.1251 0.9690; neighbours 2 Si at 1.76–1.79 Å, 1 Sb at 2.08 Å
C ×4 at 0.1781 0.9492 0.6313; neighbours 2 C at 1.39 Å, 1 Sb at 2.14 Å
C ×4 at 0.1175 1.0000 0.7016; neighbours 2 C at 1.39–1.42 Å, 1 Si at 1.81 Å
C ×4 at 0.9427 0.0483 0.5697; neighbours 2 C at 1.39–1.42 Å, 1 Si at 1.80 Å
C ×4 at 0.9832 0.2877 0.6215; neighbours 2 C at 1.38–1.40 Å, 1 Si at 1.90 Å
C ×4 at 0.9938 0.2585 0.7715; neighbours 2 C at 1.38 Å, 1 Si at 1.90 Å
C ×4 at 0.8685 0.3162 0.7078; neighbours 2 C at 1.39 Å, 1 Sb at 2.25 Å
Cl ×4 at 0.2991 0.9685 0.1868; neighbours 1 Si at 2.07 Å
Cl ×4 at 0.5528 0.1790 0.6992; neighbours 1 Si at 2.08 Å
Volume 215.1 Å³ per formula unit, formation energy 139 kcal/mol

---

GeCN2
Space group R-3m (No. 166), 12 atoms in the conventional cell
Cell: a = 3.564 Å, c = 14.611 Å
Ge ×3 at 0.6667 0.3333 0.3333
C ×3 at 0.0000 0.0000 0.5000; neighbours 2 N at 1.23 Å
N ×6 at 0.0000 0.0000 0.5839; neighbours 1 C at 1.23 Å
Volume 53.6 Å³ per formula unit, formation energy 44 kcal/mol

---

V12P7
Space group P-6 (No. 174), 19 atoms in the conventional cell
Cell: a = 9.291 Å, c = 3.232 Å
V ×3 at 0.8652 0.3278 0.0000; neighbours 5 P at 2.47–2.61 Å, 12 V at 2.69–3.44 Å
V ×3 at 0.7992 0.9539 0.0000; neighbours 5 P at 2.41–2.52 Å, 10 V at 2.65–3.44 Å
V ×3 at 0.9321 0.5855 0.5000; neighbours 4 P at 2.32–2.42 Å, 10 V at 2.65–3.23 Å
V ×3 at 0.2928 0.8298 0.5000; neighbours 5 P at 2.36–2.42 Å, 10 V at 2.87–3.23 Å
P ×3 at 0.9499 0.1748 0.5000; neighbours 8 V at 2.41–2.52 Å
P ×3 at 0.1282 0.6241 0.0000; neighbours 8 V at 2.32–2.61 Å
P ×1 at 0.6667 0.3333 0.5000; neighbours 9 V at 2.41–2.47 Å
Volume 241.6 Å³ per formula unit, formation energy -380 kcal/mol

# Relaxed crystal structure (±0.04 eV/atom)

U7Se12
Space group P-6 (No. 174), 19 atoms in the conventional cell
Cell: a = 11.462 Å, c = 3.998 Å
U ×1 at 0.3333 0.6667 0.5000; neighbours 9 Se at 2.89–3.15 Å
U ×3 at 0.4839 0.0964 0.5000; neighbours 8 Se at 2.86–3.08 Å
U ×3 at 0.1798 0.2244 0.0000; neighbours 8 Se at 2.80–3.08 Å
Se ×3 at 0.5881 0.9157 0.5000; neighbours 4 U at 2.80–2.89 Å
Se ×3 at 0.1200 0.4559 0.0000; neighbours 5 U at 2.97–3.15 Å
Se ×3 at 0.8451 0.8062 0.5000; neighbours 5 U at 2.98–3.05 Å
Se ×3 at 0.8088 0.5276 0.0000; neighbours 5 U at 2.96–3.08 Å
Volume 454.9 Å³ per formula unit, formation energy −1.649 eV/atom